LEu3 (I4/mmm), L = Ca, Sr and Ba (computed, machine-learned potential, ±5 kJ/mol per atom)

compound  a (Å)  c (Å)   volume per formula unit (Å³)  L–Eu distance (Å)  formation energy (kJ/mol)
CaEu3     5.721  11.455  187.4                         4.05               4
SrEu3     5.835  11.703  199.2                         4.13               4
BaEu3     5.931  11.679  205.4                         4.16               5


EF2 (Fm-3m), E = Ca, Sr and Ba (±0.03 eV/atom)

- CaF2: a 5.428 Å, volume per formula unit 40.0 Å³, E–F distance 2.35 Å, formation energy -4.259 eV/atom
- SrF2: a 5.764 Å, volume per formula unit 47.9 Å³, E–F distance 2.50 Å, formation energy -4.256 eV/atom
- BaF2: a 6.156 Å, volume per formula unit 58.3 Å³, E–F distance 2.67 Å, formation energy -4.194 eV/atom


RF2 (Pnma), R = Ca, Sr and Ba (±3 kJ/mol per atom)

- CaF2: a 5.914 Å, b 3.555 Å, c 6.959 Å, R–F distance 2.28 Å, formation energy from the elements -1220 kJ/mol
- SrF2: a 6.254 Å, b 3.762 Å, c 7.385 Å, R–F distance 2.42 Å, formation energy from the elements -1222 kJ/mol
- BaF2: a 6.654 Å, b 4.010 Å, c 7.883 Å, R–F distance 2.58 Å, formation energy from the elements -1207 kJ/mol


EFe4Sb12 (Im-3), E = Ca, Sr and Ba (±5 kJ/mol per atom)

CaFe4Sb12: a 9.107 Å; E–Sb distance 3.39 Å; formation energy from the elements -301 kJ/mol. SrFe4Sb12: a 9.126 Å; E–Sb distance 3.42 Å; formation energy from the elements -349 kJ/mol. BaFe4Sb12: a 9.155 Å; E–Sb distance 3.44 Å; formation energy from the elements -385 kJ/mol.


GFe4Sb12 (Im-3), G = La, Ce, Pr, Nd and Yb (±1.2 kcal/mol per atom)

LaFe4Sb12: a 9.094 Å; volume per formula unit 376.0 Å³; energy of formation -102 kcal/mol. CeFe4Sb12: a 9.071 Å; volume per formula unit 373.2 Å³; energy of formation -101 kcal/mol. PrFe4Sb12: a 9.077 Å; volume per formula unit 373.9 Å³; energy of formation -98 kcal/mol. NdFe4Sb12: a 9.075 Å; volume per formula unit 373.7 Å³; energy of formation -96 kcal/mol. YbFe4Sb12: a 9.098 Å; volume per formula unit 376.5 Å³; energy of formation -77 kcal/mol.


JGa2 (P6/mmm), J = La, Ce, Pr, Nd, Sm, Eu, Gd, Tb, Dy, Ho and Er

compound,a (Å),c (Å),energy of formation (kcal/mol)
LaGa2,4.288,4.409,-56
CeGa2,4.262,4.308,-55
PrGa2,4.253,4.241,-56
NdGa2,4.244,4.199,-55
SmGa2,4.225,4.135,-55
EuGa2,4.312,4.495,-40
GdGa2,4.204,4.091,-53
TbGa2,4.199,4.024,-53
DyGa2,4.194,4.001,-52
HoGa2,4.187,3.971,-52
ErGa2,4.181,3.939,-50